Relaxed crystal structures (computed, from a machine-learned potential, ±0.03 eV/atom)

### Li2CuSiO4
Space group P2_1/c (No. 14), 32 atoms in the conventional cell
Cell: a = 6.186 Å, b = 4.973 Å, c = 10.589 Å, β = 93.41 °
Li ×4 at 0.9891 0.8068 0.0859
Li ×4 at 0.2470 0.7982 0.3296
Cu ×4 at 0.4869 0.7699 0.0844
Si ×4 at 0.2338 0.3021 0.1656
O ×4 at 0.0117 0.2025 0.0963
O ×4 at 0.2575 0.1881 0.3111
O ×4 at 0.2517 0.6323 0.1671
O ×4 at 0.4413 0.1920 0.0880
Volume 81.3 Å³ per formula unit, formation energy -2.299 eV/atom

### Li2CuSiO4
Space group P2_1/c (No. 14), 32 atoms in the conventional cell
Cell: a = 6.601 Å, b = 4.931 Å, c = 10.101 Å, β = 90.43 °
Li ×4 at 0.4936 0.6952 0.3308
Li ×4 at 0.2774 0.8020 0.0812
Cu ×4 at 0.9997 0.7186 0.3514
Si ×4 at 0.2594 0.1991 0.4128
O ×4 at 0.4596 0.3084 0.3441
O ×4 at 0.2527 0.8659 0.4048
O ×4 at 0.2557 0.2059 0.0687
O ×4 at 0.0455 0.3124 0.3447
Volume 82.2 Å³ per formula unit, formation energy -2.282 eV/atom

### Li2CuSi4O10
Space group P2_12_12_1 (No. 19), 68 atoms in the conventional cell
Cell: a = 6.738 Å, b = 9.418 Å, c = 14.161 Å
Li ×4 at 0.1814 0.6035 0.8051
Li ×4 at 0.4667 0.5753 0.5091
Cu ×4 at 0.4618 0.6662 0.3265
Si ×4 at 0.9852 0.5817 0.5609
Si ×4 at 0.7553 0.5716 0.8939
Si ×4 at 0.7829 0.5587 0.2076
Si ×4 at 0.1998 0.6066 0.1400
O ×4 at 0.6344 0.5267 0.7993
O ×4 at 0.6229 0.4486 0.1615
O ×4 at 0.5159 0.4738 0.3905
O ×4 at 0.2934 0.4900 0.0657
O ×4 at 0.6438 0.4938 0.9805
O ×4 at 0.9640 0.5675 0.1312
O ×4 at 0.2760 0.5847 0.2448
O ×4 at 0.0044 0.7495 0.5525
O ×4 at 0.7348 0.7408 0.9071
O ×4 at 0.6853 0.7074 0.2348
Volume 224.7 Å³ per formula unit, formation energy -2.723 eV/atom

### Li2CuSi4O10
Space group P-1 (No. 2), 68 atoms in the conventional cell
Cell: a = 7.721 Å, b = 10.325 Å, c = 10.891 Å, α = 70.07 °, β = 86.58 °, γ = 83.32 °
Li ×2 at 0.7789 0.0506 0.5782
Li ×2 at 0.8171 0.0300 0.9650
Li ×2 at 0.7229 0.4123 0.1351
Li ×2 at 0.7772 0.3418 0.5509
Cu ×2 at 0.9947 0.1723 0.7412
Cu ×2 at 0.5354 0.1838 0.7346
Si ×2 at 0.9963 0.1309 0.2348
Si ×2 at 0.6125 0.1020 0.2479
Si ×2 at 0.0774 0.2378 0.4439
Si ×2 at 0.4695 0.2359 0.4349
Si ×2 at 0.4942 0.2542 0.9825
Si ×2 at 0.0961 0.2675 0.9748
Si ×2 at 0.0292 0.5262 0.2651
Si ×2 at 0.4164 0.5246 0.2507
O ×2 at 0.8021 0.1158 0.2996
O ×2 at 0.9842 0.2748 0.1071
O ×2 at 0.5868 0.2445 0.1173
O ×2 at 0.2956 0.2186 0.0199
O ×2 at 0.4772 0.1212 0.3620
O ×2 at 0.1122 0.1424 0.3503
O ×2 at 0.9147 0.9926 0.8090
O ×2 at 0.3953 0.0338 0.7845
O ×2 at 0.2675 0.2669 0.4764
O ×2 at 0.9628 0.1638 0.5681
O ×2 at 0.5941 0.1868 0.5560
O ×2 at 0.6042 0.1621 0.9095
O ×2 at 0.0238 0.1606 0.9193
O ×2 at 0.5308 0.3776 0.3245
O ×2 at 0.9615 0.3800 0.3592
O ×2 at 0.2274 0.4923 0.2164
O ×2 at 0.9100 0.5757 0.1332
O ×2 at 0.5232 0.5799 0.1100
O ×2 at 0.9857 0.3667 0.6593
O ×2 at 0.5959 0.3726 0.6691
Volume 202.6 Å³ per formula unit, formation energy -2.738 eV/atom

### Li2CuSiO4
Space group Pna2_1 (No. 33), 32 atoms in the conventional cell
Cell: a = 10.655 Å, b = 6.004 Å, c = 4.970 Å
Li ×4 at 0.8237 0.4804 0.7587
Li ×4 at 0.0893 0.7689 0.7589
Cu ×4 at 0.4203 0.7777 0.2492
Si ×4 at 0.6609 0.4777 0.2654
O ×4 at 0.3369 0.5225 0.0919
O ×4 at 0.8062 0.4872 0.1582
O ×4 at 0.0892 0.7966 0.1614
O ×4 at 0.4107 0.7472 0.6595
Volume 79.5 Å³ per formula unit, formation energy -2.313 eV/atom

### Li2CuSi4O10
Space group P2_1/m (No. 11), 68 atoms in the conventional cell
Cell: a = 10.453 Å, b = 7.578 Å, c = 10.955 Å, β = 109.65 °
Li ×2 at 0.5297 0.2500 0.8865
Li ×2 at 0.5230 0.2500 0.5736
Li ×2 at 0.9196 0.2500 0.3723
Li ×2 at 0.8497 0.2500 0.9527
Cu ×4 at 0.6848 0.0340 0.7633
Si ×4 at 0.6202 0.0461 0.2661
Si ×4 at 0.7360 0.9504 0.0578
Si ×4 at 0.7713 0.5471 0.5257
Si ×4 at 0.0195 0.9469 0.2380
O ×2 at 0.5912 0.2500 0.2204
O ×4 at 0.7674 0.0441 0.3875
O ×2 at 0.7217 0.7500 0.4948
O ×4 at 0.6346 0.5617 0.1427
O ×4 at 0.4919 0.0493 0.6912
O ×2 at 0.7646 0.7500 0.0221
O ×4 at 0.6742 0.0701 0.9338
O ×4 at 0.6819 0.4403 0.5903
O ×4 at 0.8766 0.4595 0.1534
O ×2 at 0.9855 0.7500 0.2771
O ×4 at 0.0690 0.0577 0.3763
O ×4 at 0.8774 0.0507 0.8398
Volume 204.3 Å³ per formula unit, formation energy -2.729 eV/atom

* * *

### LiCu3Si2O6
Space group C2/m (No. 12), 24 atoms in the conventional cell
Cell: a = 4.774 Å, b = 8.260 Å, c = 5.823 Å, β = 105.88 °
Li ×2 at 0.0000 0.5000 0.0000; neighbours 6 O at 2.00 Å
Cu ×4 at 0.0000 0.6716 0.5000; neighbours 2 O at 1.86 Å
Cu ×2 at 0.5000 0.5000 0.5000; neighbours 2 O at 1.86 Å
Si ×4 at 0.0000 0.1667 0.0000; neighbours 6 O at 1.78 Å
O ×8 at 0.1288 0.6848 0.8305; neighbours 2 Si at 1.78 Å, 1 Cu at 1.86 Å, 1 Li at 2.00 Å
O ×4 at 0.4285 0.5000 0.1703; neighbours 2 Si at 1.78 Å, 1 Cu at 1.86 Å, 1 Li at 2.01 Å
Volume 110.4 Å³ per formula unit, formation energy -2.094 eV/atom

---

### Li2CuSiO4
Space group I-42m (No. 121), 16 atoms in the conventional cell
Cell: a = 4.356 Å, c = 8.314 Å
Li ×4 at 0.0000 0.5000 0.2500; neighbours 4 O at 1.94 Å
Cu ×2 at 0.0000 0.0000 0.0000; neighbours 4 O at 1.96 Å
Si ×2 at 0.5000 0.5000 0.0000; neighbours 4 O at 1.63 Å
O ×8 at 0.7815 0.2185 0.3893; neighbours 1 Si at 1.63 Å, 2 Li at 1.94 Å, 1 Cu at 1.96 Å
Volume 78.9 Å³ per formula unit, formation energy -2.319 eV/atom
Same arrangement of atoms: Li2FeSiO4

---

### Li2CuSi4O10
Space group P-1 (No. 2), 34 atoms in the conventional cell
Cell: a = 6.629 Å, b = 7.513 Å, c = 9.235 Å, α = 104.76 °, β = 97.43 °, γ = 115.26 °
Li ×2 at 0.7384 0.8029 0.0724; neighbours 5 O at 1.99–2.31 Å
Li ×2 at 0.2710 0.7421 0.5571; neighbours 4 O at 1.88–2.19 Å
Cu ×2 at 0.2432 0.1918 0.4286; neighbours 4 O at 1.94–1.99 Å
Si ×2 at 0.9656 0.2241 0.1623; neighbours 4 O at 1.58–1.64 Å
Si ×2 at 0.8924 0.6004 0.2805; neighbours 4 O at 1.58–1.64 Å
Si ×2 at 0.4371 0.5895 0.2249; neighbours 4 O at 1.58–1.65 Å
Si ×2 at 0.2982 0.8870 0.1685; neighbours 4 O at 1.58–1.65 Å
O ×2 at 0.7697 0.0807 0.9956; neighbours 2 Si at 1.63 Å, 1 Li at 2.31 Å
O ×2 at 0.0695 0.7050 0.1866; neighbours 2 Si at 1.60 Å
O ×2 at 0.8876 0.3778 0.2702; neighbours 2 Si at 1.63 Å, 1 Li at 2.19 Å
O ×2 at 0.6458 0.5511 0.1756; neighbours 2 Si at 1.62 Å, 1 Li at 2.22 Å
O ×2 at 0.2043 0.3668 0.1226; neighbours 2 Si at 1.64 Å, 1 Li at 2.11 Å
O ×2 at 0.4588 0.7698 0.1479; neighbours 2 Si at 1.65 Å, 1 Li at 2.00 Å
O ×2 at 0.9563 0.7357 0.4579; neighbours 1 Si at 1.58 Å, 1 Cu at 1.96 Å, 1 Li at 2.14 Å
O ×2 at 0.9873 0.0644 0.2382; neighbours 1 Si at 1.58 Å, 1 Cu at 1.97 Å, 1 Li at 1.99 Å
O ×2 at 0.5764 0.9021 0.6878; neighbours 1 Si at 1.58 Å, 1 Li at 1.88 Å, 1 Cu at 1.94 Å
O ×2 at 0.5405 0.3450 0.5947; neighbours 1 Si at 1.58 Å, 1 Cu at 1.99 Å, 1 Li at 2.15 Å
Volume 193.5 Å³ per formula unit, formation energy -2.749 eV/atom